Crystal structures (computed, from a machine-learned potential, ±0.7 kcal/mol per atom)

### SrCaCo2O6
Space group P4/mmm (No. 123), 40 atoms in the conventional cell
Cell: a = 7.529 Å, c = 7.527 Å
Sr ×2 at 0.0000 0.5000 0.5000; neighbours 12 O at 2.66–2.69 Å
Sr ×1 at 0.5000 0.5000 0.5000; neighbours 12 O at 2.69 Å
Sr ×1 at 0.0000 0.0000 0.0000; neighbours 12 O at 2.65–2.68 Å
Ca ×2 at 0.0000 0.5000 0.0000; neighbours 12 O at 2.63–2.66 Å
Ca ×1 at 0.5000 0.5000 0.0000; neighbours 12 O at 2.63 Å
Ca ×1 at 0.0000 0.0000 0.5000; neighbours 12 O at 2.64–2.67 Å
Co ×8 at 0.2499 0.7501 0.7514; neighbours 6 O at 1.87–1.89 Å
O ×8 at 0.2500 0.5000 0.7554; neighbours 2 Co at 1.88 Å, 2 Ca at 2.63 Å, 2 Sr at 2.69 Å
O ×8 at 0.2503 0.0000 0.7516; neighbours 2 Co at 1.88 Å, 2 Ca at 2.65–2.67 Å, 2 Sr at 2.65 Å
O ×4 at 0.2477 0.7523 0.5000; neighbours 2 Co at 1.89 Å, 1 Ca at 2.64 Å, 3 Sr at 2.66–2.69 Å
O ×4 at 0.2517 0.7483 0.0000; neighbours 2 Co at 1.87 Å, 3 Ca at 2.64–2.66 Å, 1 Sr at 2.68 Å
Volume 106.7 Å³ per formula unit, formation energy −432 kcal/mol

### SrCaCo2O5
Space group P1 (No. 1), 144 atoms in the conventional cell
Cell: a = 10.673 Å, b = 11.025 Å, c = 17.132 Å, α = 71.24 °, β = 71.92 °, γ = 90.00 °
Sr: neighbours 9 O at 2.38–3.21 Å
Ca: neighbours 8 to 9 O at 2.26–3.15 Å
Co: neighbours 4 to 6 O at 1.79–2.31 Å
O: neighbours 2 Co at 1.79–2.31 Å, 0 to 4 Ca at 2.26–3.15 Å, 0 to 4 Sr at 2.38–3.21 Å
Volume 112.7 Å³ per formula unit, formation energy −441 kcal/mol

### SrCaCo4O12
Space group P4/mmm (No. 123), 18 atoms in the conventional cell
Cell: a = 5.272 Å, c = 7.444 Å
Sr ×1 at 0.5000 0.5000 0.5000; neighbours 12 O at 2.64–2.68 Å
Ca ×1 at 0.0000 0.0000 0.0000; neighbours 12 O at 2.59–2.64 Å
Co ×4 at 0.5000 0.0000 0.7507; neighbours 6 O at 1.86 Å
O ×8 at 0.7530 0.7530 0.2447; neighbours 2 Co at 1.86 Å, 1 Ca at 2.59 Å, 1 Sr at 2.68 Å
O ×2 at 0.5000 0.0000 0.5000; neighbours 2 Co at 1.87 Å, 2 Sr at 2.64 Å
O ×2 at 0.5000 0.0000 0.0000; neighbours 2 Co at 1.86 Å, 2 Ca at 2.64 Å
Volume 206.9 Å³ per formula unit, formation energy −443 kcal/mol
Same arrangement of atoms: SrCo4NdO12, BaEuFe4O12, CaSmMn4O12, BaSrFe4O12

### SrCa3Co4O10
Space group P1 (No. 1), 144 atoms in the conventional cell
Cell: a = 10.571 Å, b = 10.970 Å, c = 16.954 Å, α = 71.16 °, β = 71.88 °, γ = 89.97 °
Sr: neighbours 9 O at 2.37–3.17 Å
Ca: neighbours 8 to 9 O at 2.26–3.14 Å
Co: neighbours 4 to 6 O at 1.79–2.26 Å
O: neighbours 2 Co at 1.79–2.26 Å, 0 to 4 Ca at 2.26–3.14 Å, 0 to 3 Sr at 2.37–3.17 Å
Volume 219.7 Å³ per formula unit, formation energy −884 kcal/mol

### SrCaCoTbO6
Space group F-43m (No. 216), 40 atoms in the conventional cell
Cell: a = 7.878 Å
Sr ×4 at 0.2500 0.7500 0.2500; neighbours 12 O at 2.79 Å
Ca ×4 at 0.2500 0.7500 0.7500; neighbours 12 O at 2.79 Å
Tb ×4 at 0.5000 0.5000 0.0000; neighbours 6 O at 2.08 Å
Co ×4 at 0.0000 0.5000 0.0000; neighbours 6 O at 1.85 Å
O ×24 at 0.2355 0.5000 0.0000; neighbours 1 Co at 1.85 Å, 1 Tb at 2.08 Å, 2 Sr at 2.79 Å, 2 Ca at 2.79 Å
Volume 122.2 Å³ per formula unit, formation energy −592 kcal/mol
Same arrangement of atoms: PrEuCrZrO6, NaNdMnWO6, BaEuHfNbO6, SrEuBiNbO6

### Sr10CaCo10Y4O30
Space group P-1 (No. 2), 55 atoms in the conventional cell
Cell: a = 8.546 Å, b = 8.547 Å, c = 11.431 Å, α = 68.13 °, β = 68.17 °, γ = 89.99 °
Sr ×2 at 0.6751 0.6703 0.6478; neighbours 9 O at 2.52–2.85 Å
Sr ×2 at 0.4800 0.0795 0.6385; neighbours 9 O at 2.41–2.89 Å
Sr ×2 at 0.2848 0.4869 0.6400; neighbours 9 O at 2.42–2.86 Å
Sr ×2 at 0.0832 0.8653 0.6423; neighbours 9 O at 2.47–2.94 Å
Sr ×2 at 0.8747 0.2923 0.6390; neighbours 9 O at 2.44–2.93 Å
Ca ×1 at 0.5000 0.5000 0.0000; neighbours 8 O at 2.41–2.52 Å
Y ×2 at 0.3006 0.8990 0.9987; neighbours 8 O at 2.35–2.41 Å
Y ×2 at 0.1030 0.2984 0.9990; neighbours 8 O at 2.32–2.40 Å
Co ×2 at 0.9013 0.9009 0.2028; neighbours 5 O at 1.81–1.98 Å
Co ×2 at 0.7044 0.3070 0.1852; neighbours 5 O at 1.95–2.06 Å
Co ×2 at 0.5074 0.7065 0.1877; neighbours 5 O at 1.95–2.05 Å
Co ×2 at 0.2977 0.0965 0.2018; neighbours 5 O at 1.82–1.98 Å
Co ×2 at 0.1068 0.5077 0.1852; neighbours 5 O at 1.85–1.98 Å
O ×2 at 0.1303 0.0270 0.1414; neighbours 2 Co at 1.97 Å, 2 Y at 2.35 Å, 2 Sr at 2.93 Å
O ×2 at 0.9364 0.4331 0.1444; neighbours 2 Co at 1.86–2.06 Å, 2 Y at 2.38–2.40 Å, 2 Sr at 2.75–2.81 Å
O ×2 at 0.7323 0.8334 0.1475; neighbours 2 Co at 1.94–2.01 Å, 2 Y at 2.37–2.39 Å, 2 Sr at 2.81–2.86 Å
O ×2 at 0.5195 0.2148 0.1522; neighbours 2 Co at 1.93–1.98 Å, 1 Y at 2.36 Å, 1 Ca at 2.46 Å, 2 Sr at 2.75–2.79 Å
O ×2 at 0.3133 0.6228 0.1501; neighbours 2 Co at 1.85–2.05 Å, 1 Y at 2.38 Å, 1 Ca at 2.43 Å, 2 Sr at 2.71–2.74 Å
O ×2 at 0.0238 0.7258 0.1502; neighbours 2 Co at 1.95–1.97 Å, 2 Y at 2.40 Å, 2 Sr at 2.80–2.84 Å
O ×2 at 0.8341 0.1292 0.1430; neighbours 2 Co at 1.98 Å, 2 Y at 2.34–2.38 Å, 2 Sr at 2.81–2.89 Å
O ×2 at 0.6322 0.5308 0.1447; neighbours 2 Co at 1.95 Å, 1 Y at 2.32 Å, 1 Ca at 2.41 Å, 2 Sr at 2.76–2.79 Å
O ×2 at 0.4254 0.9271 0.1436; neighbours 2 Co at 1.96 Å, 2 Y at 2.36–2.39 Å, 2 Sr at 2.84–2.87 Å
O ×2 at 0.2136 0.3161 0.1591; neighbours 2 Co at 1.94–1.96 Å, 1 Y at 2.40 Å, 1 Ca at 2.52 Å, 2 Sr at 2.66–2.75 Å
O ×2 at 0.8087 0.8127 0.3887; neighbours 1 Co at 1.81 Å, 5 Sr at 2.52–2.85 Å
O ×2 at 0.6080 0.2052 0.3911; neighbours 1 Co at 2.00 Å, 5 Sr at 2.41–2.76 Å
O ×2 at 0.4015 0.6010 0.3914; neighbours 1 Co at 1.98 Å, 5 Sr at 2.42–2.77 Å
O ×2 at 0.2027 0.9978 0.3886; neighbours 1 Co at 1.82 Å, 5 Sr at 2.47–2.85 Å
O ×2 at 0.0043 0.4071 0.3884; neighbours 1 Co at 1.98 Å, 5 Sr at 2.44–2.73 Å
Volume 710.0 Å³ per formula unit, formation energy −3173 kcal/mol